Mixtures of solids and their lowest-energy products at 0 K (calculated, machine-learned potential)

TlBr + LaBr3: no products of lower energy found

3 SnSe + 8 Cu ⟶ 2 Cu3Sn + Cu2SnSe3
Formation energies (kcal/mol): SnSe -22.9; Cu 0.0; Cu3Sn -7.2; Cu2SnSe3 -55.2.
ΔE = 2×(-7.2) + 1×(-55.2) − 3×(-22.9) − 8×(0.0) ≈ -1 ± 12 kcal/mol

HgSe + Np2Se5: no products of lower energy found

AsF3 + SnF4: no products of lower energy found

MnSe + Np2Se5: no products of lower energy found

2 TbF3 + 3 Ba ⟶ 2 Tb + 3 BaF2
Formation energies (kcal/mol): TbF3 -405.91; Ba 0.00; Tb 0.00; BaF2 -290.13.
ΔE = 2×(0.00) + 3×(-290.13) − 2×(-405.91) − 3×(0.00) ≈ -59 ± 5 kcal/mol

CaBr2 + Ce: no products of lower energy found

WO3 + 2 Eu ⟶ W + Eu2O3
Formation energies (kcal/mol): WO3 -203; Eu 0; W 0; Eu2O3 -398.
ΔE = 1×(0) + 1×(-398) − 1×(-203) − 2×(0) = -195 ± 3 kcal/mol

* * *

LuI3 + RhI3: no products of lower energy found
MoS2 + Tb2S3: no products of lower energy found

* * *

SrI2 + Ag: no products of lower energy found
2 Eu2O3 + PdO → PdEu4O7   -0.02 ± 0.2 eV

* * *

5 MnO + 5 B2O3 ⟶ Mn3B2O6 + 2 MnB4O7   −290 ± 60 kJ/mol
CoI2 + 2 K ⟶ Co + 2 KI   −570 ± 10 kJ/mol
DyCl3 + HoCl3: no products of lower energy found